# Crystal structures (calculated, ±5 kJ/mol per atom)

PbAl2Si2O10
Space group C2/m (No. 12), 60 atoms in the conventional cell
Cell: a = 9.033 Å, b = 5.706 Å, c = 11.811 Å, β = 95.48 °
Al ×4; neighbours 6 O at 1.89–1.91 Å
Al ×4; neighbours 6 O at 1.88–1.99 Å
Si ×4; neighbours 4 O at 1.62–1.64 Å
Si ×4; neighbours 5 O at 1.64–2.03 Å
Pb ×4; neighbours 9 O at 2.09–2.97 Å
O ×4; neighbours 2 Si at 1.62–1.65 Å, 2 Pb at 2.94 Å
O ×8; neighbours 1 Si at 1.64 Å, 1 Al at 1.99 Å, 1 Pb at 2.14 Å
O ×8; neighbours 1 Si at 1.63 Å, 1 Al at 1.89 Å, 1 Pb at 2.36 Å
O ×4; neighbours 1 Si at 1.64 Å, 2 Al at 1.91 Å
O ×4; neighbours 2 Si at 1.68–2.03 Å, 2 Al at 1.88 Å
O ×4; neighbours 1 O at 1.43 Å, 2 Al at 1.89 Å, 1 Pb at 2.97 Å
O ×4; neighbours 2 Al at 1.88 Å, 1 Pb at 2.25 Å
O ×4; neighbours 1 O at 1.43 Å, 1 Pb at 2.09 Å
Volume 151.5 Å³ per formula unit, formation energy -3521 kJ/mol

K3NaH4P4O14
Space group Cc (No. 9), 104 atoms in the conventional cell
Cell: a = 16.727 Å, b = 7.178 Å, c = 10.924 Å, β = 99.99 °
K ×4; neighbours 9 O at 2.70–3.20 Å
K ×4; neighbours 9 O at 2.71–3.40 Å
K ×4; neighbours 8 O at 2.75–3.10 Å
Na ×4; neighbours 6 O at 2.33–2.36 Å
P ×4; neighbours 4 O at 1.48–1.61 Å
P ×4; neighbours 4 O at 1.48–1.60 Å
P ×4; neighbours 4 O at 1.48–1.61 Å
P ×4; neighbours 4 O at 1.48–1.61 Å
H ×4; neighbours 1 O at 1.00 Å
H ×4; neighbours 1 O at 1.00 Å
H ×4; neighbours 1 O at 1.01 Å
H ×4; neighbours 1 O at 1.01 Å
O ×4; neighbours 2 P at 1.61 Å, 1 K at 2.86 Å
O ×4; neighbours 2 P at 1.60 Å, 1 K at 2.81 Å
O ×4; neighbours 1 P at 1.50 Å, 2 K at 2.78–2.80 Å
O ×4; neighbours 1 P at 1.50 Å, 2 K at 2.75 Å
O ×4; neighbours 1 P at 1.48 Å, 1 Na at 2.33 Å, 2 K at 2.71–2.83 Å
O ×4; neighbours 1 P at 1.48 Å, 1 Na at 2.33 Å, 2 K at 2.70–2.81 Å
O ×4; neighbours 1 H at 1.00 Å, 1 P at 1.59 Å, 1 Na at 2.36 Å, 1 K at 3.04 Å
O ×4; neighbours 1 H at 1.00 Å, 1 P at 1.58 Å, 1 Na at 2.36 Å, 1 K at 3.00 Å
O ×4; neighbours 1 P at 1.48 Å, 1 Na at 2.36 Å, 2 K at 2.77–3.05 Å
O ×4; neighbours 1 P at 1.48 Å, 1 Na at 2.35 Å, 2 K at 2.78–3.10 Å
O ×4; neighbours 1 H at 1.01 Å, 1 P at 1.58 Å, 3 K at 2.91–3.20 Å
O ×4; neighbours 1 P at 1.50 Å, 3 K at 2.85–3.40 Å
O ×4; neighbours 1 P at 1.50 Å, 2 K at 2.79–2.85 Å
O ×4; neighbours 1 H at 1.01 Å, 1 P at 1.58 Å, 2 K at 2.82–2.88 Å
Volume 322.9 Å³ per formula unit, formation energy -5645 kJ/mol

BaSrI4
Space group P2_1 (No. 4), 24 atoms in the conventional cell
Cell: a = 6.605 Å, b = 17.665 Å, c = 9.159 Å, β = 91.40 °
Ba ×2; neighbours 7 I at 3.31–3.82 Å
Ba ×2; neighbours 7 I at 3.31–3.81 Å
Sr ×2; neighbours 7 I at 3.25–3.53 Å
Sr ×2; neighbours 7 I at 3.25–3.53 Å
I ×2; neighbours 2 Ba at 3.40–3.51 Å, 2 Sr at 3.48–3.53 Å
I ×2; neighbours 2 Sr at 3.25–3.33 Å, 1 Ba at 3.47 Å
I ×2; neighbours 2 Sr at 3.38–3.43 Å, 2 Ba at 3.51–3.82 Å
I ×2; neighbours 2 Ba at 3.40–3.50 Å, 2 Sr at 3.47–3.53 Å
I ×2; neighbours 1 Sr at 3.26 Å, 2 Ba at 3.31–3.41 Å
I ×2; neighbours 2 Sr at 3.25–3.34 Å, 1 Ba at 3.47 Å
I ×2; neighbours 2 Sr at 3.38–3.42 Å, 2 Ba at 3.51–3.81 Å
I ×2; neighbours 1 Sr at 3.25 Å, 2 Ba at 3.31–3.41 Å
Volume 267.1 Å³ per formula unit, formation energy -1137 kJ/mol

MgIr2In
Space group Fm-3m (No. 225), 16 atoms in the conventional cell
Cell: a = 6.271 Å
Mg ×4; neighbours 8 Ir at 2.72 Å, 6 In at 3.14 Å
In ×4; neighbours 8 Ir at 2.72 Å, 6 Mg at 3.14 Å
Ir ×8; neighbours 4 Mg at 2.72 Å, 4 In at 2.72 Å, 6 Ir at 3.14 Å
Volume 61.6 Å³ per formula unit, formation energy -109 kJ/mol

CePr4O10
Space group I4/m (No. 87), 30 atoms in the conventional cell
Cell: a = 8.477 Å, c = 5.362 Å
Ce ×2; neighbours 8 O at 2.33 Å
Pr ×8; neighbours 8 O at 2.32 Å
O ×4; neighbours 4 Pr at 2.32 Å
O ×16; neighbours 3 Pr at 2.32 Å, 1 Ce at 2.33 Å
Volume 192.6 Å³ per formula unit, formation energy -4919 kJ/mol

CaTiMoP3O12
Space group R3c (No. 161), 108 atoms in the conventional cell
Cell: a = 8.634 Å, c = 21.841 Å
Ca ×6; neighbours 6 O at 2.36–2.40 Å
Ti ×6; neighbours 6 O at 1.89–2.06 Å
Mo ×6; neighbours 6 O at 2.01–2.08 Å
P ×18; neighbours 4 O at 1.50–1.55 Å
O ×18; neighbours 1 P at 1.50 Å, 1 Mo at 2.01 Å
O ×18; neighbours 1 P at 1.54 Å, 1 Ti at 2.06 Å, 1 Ca at 2.36 Å
O ×18; neighbours 1 P at 1.53 Å, 1 Mo at 2.08 Å, 1 Ca at 2.40 Å
O ×18; neighbours 1 P at 1.55 Å, 1 Ti at 1.89 Å
Volume 235.0 Å³ per formula unit, formation energy -4710 kJ/mol